# Lowest-energy products of mixtures of solids, 0 K (calculated)

Ag2Se + Cd ⟶ 2 Ag + CdSe
Formation energies (eV): Ag2Se -0.43; Cd 0.00; Ag 0.00; CdSe -1.51.
ΔE = 2×(0.00) + 1×(-1.51) − 1×(-0.43) − 1×(0.00) = -1.08 ± 0.15 eV

Pm2O3 + CoO: no products of lower energy found

Ce2S3 + In: no products of lower energy found

NiSe + ZrSe2: no products of lower energy found

3 PbCl4 + 4 La ⟶ 3 Pb + 4 LaCl3
Formation energies (eV): PbCl4 -3.59; La 0.00; Pb 0.00; LaCl3 -11.15.
ΔE = 3×(0.00) + 4×(-11.15) − 3×(-3.59) − 4×(0.00) = -33.83 ± 0.4 eV

2 PrF3 + 3 Sr ⟶ 2 Pr + 3 SrF2
Formation energies (eV): PrF3 -17.62; Sr 0.00; Pr 0.00; SrF2 -12.77.
ΔE = 2×(0.00) + 3×(-12.77) − 2×(-17.62) − 3×(0.00) = -3.07 ± 0.2 eV

HoBr3 + PdBr2: no products of lower energy found

NiBr2 + ZnBr2: no products of lower energy found

* * *

# AgGSe2, G = Dy, Ho, Er, Tm, Yb and Lu, space group P2_12_12_1 (No. 19) (±0.03 eV per atom)

compound  a (Å)  b (Å)  c (Å)   volume per formula unit (Å³)  formation energy (eV per formula unit)
AgDySe2   4.229  6.734  13.684  97.4                          -5.71
AgHoSe2   4.215  6.723  13.639  96.6                          -5.72
AgErSe2   4.194  6.727  13.601  95.9                          -5.73
AgTmSe2   4.176  6.730  13.559  95.3                          -5.65
AgYbSe2   4.138  6.743  13.524  94.3                          -4.94
AgLuSe2   4.115  6.747  13.482  93.6                          -5.55

* * *

# AgG3SiSe7, G = La, Ce, Pr and Nd, space group P6_3 (No. 173)

compound: AgLa3SiSe7, AgCe3SiSe7, AgPr3SiSe7, AgNd3SiSe7
a (Å): 10.772, 10.680, 10.620, 10.573
c (Å): 6.037, 5.997, 5.971, 5.954
G–Se distance (Å): 3.02, 2.99, 2.98, 2.96
formation energy (eV per formula unit): -19.99, -19.50, -19.11, -19.01

* * *

# Reaction energies between solids at 0 K

Ag2Se + 5 La2Se3 → 2 AgLa5Se8   0.05 ± 0.8 eV
Ta2O5 + 3 Tm2O3 → 2 Tm3TaO7   −1.80 ± 0.4 eV
Ca3N2 + 3 AlN → Ca3Al3N5   −0.75 ± 0.4 eV
3 P2O5 + 2 SrO → Sr2P6O17   −8.04 ± 0.4 eV
P2O5 + 3 CdO → Cd3P2O8   −4.27 ± 0.2 eV
PdF2 + HgF2 → HgPdF4   0.06 ± 0.04 eV
WO3 + 3 SrO → Sr3WO6   −2.87 ± 0.17 eV
B2O3 + 3 Li2O → 2 Li3BO3   −3.29 ± 0.2 eV
Tl2O3 + 5 K2O → 2 K5TlO4   −3.86 ± 0.3 eV
2 GeO2 + 3 K2O → K6Ge2O7   −6.82 ± 0.2 eV

* * *

# Lowest-energy products of mixtures of solids, 0 K

Ag2Se + PdSe: no products of lower energy found

NaCl + Ag: no products of lower energy found

LiI + Y: no products of lower energy found

* * *

# Polymorphs of K2AgVSe4 (±1.2 kcal/mol)

a) Fddd, 222.5 Å³ per formula unit, energy above the lowest 0.0 kcal/mol; a = 5.932 Å, b = 13.181 Å, c = 22.767 Å; origin choice 2
   K (0.875, 0.375, 0.558): 8 Se at 3.33–3.74 Å
   V (0.375, 0.375, 0.875): 4 Se at 2.31 Å
   Ag (0.375, 0.875, 0.875): 4 Se at 2.60 Å
   Se (0.334, 0.520, 0.565): 1 V at 2.31 Å, 1 Ag at 2.60 Å, 4 K at 3.33–3.74 Å

b) C2/c, 222.6 Å³ per formula unit, energy above the lowest 0.0 kcal/mol; a = 13.183 Å, b = 5.932 Å, c = 13.144 Å, β = 120.0 °
   K (0.317, 0.871, 0.384): 8 Se at 3.33–3.76 Å
   V (0.000, 0.375, 0.750): 4 Se at 2.31 Å
   Ag (0.000, 0.875, 0.750): 4 Se at 2.60 Å
   Se (0.664, 0.915, 0.371): 1 V at 2.31 Å, 1 Ag at 2.60 Å, 4 K at 3.33–3.76 Å
   Se (0.546, 0.666, 0.630): 1 V at 2.31 Å, 1 Ag at 2.60 Å, 4 K at 3.34–3.71 Å

* * *

# Reaction energies between solids at 0 K

3 Ag2Se + Al2S3 -> 3 Ag2S + Al2Se3
Formation energies (eV): Ag2Se -0.4293; Al2S3 -6.6146; Ag2S -0.3085; Al2Se3 -5.2699.
ΔE = 3×(-0.3085) + 1×(-5.2699) − 3×(-0.4293) − 1×(-6.6146) ≈ 1.71 ± 0.4 eV

4 ScI3 + 3 ZrBr4 -> 4 ScBr3 + 3 ZrI4
Formation energies (eV): ScI3 -5.196; ZrBr4 -7.223; ScBr3 -7.370; ZrI4 -5.165.
ΔE = 4×(-7.370) + 3×(-5.165) − 4×(-5.196) − 3×(-7.223) ≈ -2.52 ± 0.2 eV

3 LiF + NdN -> Li3N + NdF3
Formation energies (eV): LiF -6.424; NdN -3.159; Li3N -1.739; NdF3 -17.610.
ΔE = 1×(-1.739) + 1×(-17.610) − 3×(-6.424) − 1×(-3.159) ≈ 3.08 ± 0.3 eV

CsBr + AgCl -> CsCl + AgBr
Formation energies (eV): CsBr -4.146; AgCl -1.321; CsCl -4.601; AgBr -0.974.
ΔE = 1×(-4.601) + 1×(-0.974) − 1×(-4.146) − 1×(-1.321) ≈ -0.11 ± 0.03 eV

2 AlCl3 + Sc2S3 -> Al2S3 + 2 ScCl3
Formation energies (eV): AlCl3 -7.37; Sc2S3 -11.07; Al2S3 -6.61; ScCl3 -9.86.
ΔE = 1×(-6.61) + 2×(-9.86) − 2×(-7.37) − 1×(-11.07) = -0.52 ± 0.3 eV

3 CdSe + Lu2S3 -> 3 CdS + Lu2Se3
Formation energies (eV): CdSe -1.5064; Lu2S3 -11.6899; CdS -1.6016; Lu2Se3 -10.5977.
ΔE = 3×(-1.6016) + 1×(-10.5977) − 3×(-1.5064) − 1×(-11.6899) ≈ 0.81 ± 0.3 eV

* * *

# Polymorphs of Ag2Se (±1.9 kJ/mol)

a) P2_12_12_1, 58.0 Å³ per formula unit, relative energy 0.0 kJ/mol
   Ag: 4 Se at 2.63–3.26 Å
   Ag: 4 Se at 2.65–2.96 Å
   Se: 8 Ag at 2.63–3.26 Å

b) Fm-3m, 63.1 Å³ per formula unit, relative energy 10.0 kJ/mol
   Ag: 4 Se at 2.74 Å
   Se: 8 Ag at 2.74 Å

c) P2_12_12_1, 59.5 Å³ per formula unit, relative energy 8.3 kJ/mol
   Ag: 4 Se at 2.69–2.95 Å
   Ag: 3 Se at 2.58–2.90 Å
   Se: 7 Ag at 2.58–2.95 Å

* * *

# Lowest-energy products of mixtures of solids, 0 K

Ag2Se + IrSe2: no products of lower energy found
SbBr3 + SnBr2: no products of lower energy found

* * *

# Crystal structure (±3 kJ/mol per atom)

AgCrSe2
Space group R3m (No. 160), 12 atoms in the conventional cell
Cell: a = 3.511 Å, c = 22.463 Å
Cr ×3 at 0.3333 0.6667 0.9245; neighbours 6 Se at 2.50–2.58 Å
Ag ×3 at 0.0000 0.0000 0.7474; neighbours 4 Se at 2.51–2.79 Å
Se ×3 at 0.0000 0.0000 0.8594; neighbours 3 Cr at 2.50 Å, 1 Ag at 2.51 Å
Se ×3 at 0.0000 0.0000 0.9953; neighbours 3 Cr at 2.58 Å, 3 Ag at 2.79 Å
Volume 79.9 Å³ per formula unit, formation energy -123 kJ/mol